Relaxed crystal structures (calculated, ±0.05 eV per atom)

RuF4
Space group P2_1/c (No. 14), 10 atoms in the conventional cell
Cell: a = 5.332 Å, b = 4.926 Å, c = 5.356 Å, β = 117.70 °
Ru ×2 at 0.0000 0.0000 0.5000
F ×4 at 0.8828 0.6704 0.6280
F ×4 at 0.3520 0.6436 0.1228
Volume 62.3 Å³ per formula unit, formation energy -8.23 eV per formula unit

---

Li5Co4O8
Space group Cm (No. 8), 136 atoms in the conventional cell
Cell: a = 11.474 Å, b = 11.447 Å, c = 8.149 Å, β = 90.33 °
Li ×4 at 0.4998 0.6076 0.0995
Li ×4 at 0.6495 0.7456 0.3835
Li ×2 at 0.8982 0.0000 0.8934
Li ×4 at 0.4962 0.7515 0.2464
Li ×2 at 0.7499 0.0000 0.7519
Li ×4 at 0.3614 0.7517 0.3986
Li ×4 at 0.5089 0.8945 0.0992
Li ×2 at 0.5989 0.0000 0.8799
Li ×4 at 0.7475 0.1406 0.5918
Li ×2 at 0.3882 0.0000 0.9061
Li ×4 at 0.2492 0.8510 0.6081
Li ×2 at 0.2498 0.0000 0.7400
Li ×2 at 0.1070 0.0000 0.8878
Co ×2 at 0.8746 0.0000 0.3696
Co ×4 at 0.7514 0.8762 0.1169
Co ×2 at 0.6229 0.0000 0.3688
Co ×4 at 0.2511 0.8765 0.1248
Co ×4 at 0.4983 0.1255 0.6250
Co ×2 at 0.1261 0.0000 0.3699
Co ×4 at 0.6243 0.2490 0.8698
Co ×4 at 0.4977 0.6251 0.6227
Co ×4 at 0.3746 0.7488 0.8694
Co ×2 at 0.3774 0.0000 0.3782
O ×2 at 0.8813 0.0000 0.6113
O ×4 at 0.4911 0.6217 0.3867
O ×4 at 0.7505 0.8651 0.8781
O ×4 at 0.6284 0.7605 0.1074
O ×4 at 0.7562 0.8797 0.3548
O ×4 at 0.6120 0.7504 0.6326
O ×2 at 0.8656 0.0000 0.1306
O ×4 at 0.4995 0.6363 0.8592
O ×2 at 0.6392 0.0000 0.1119
O ×4 at 0.3846 0.7489 0.6343
O ×4 at 0.4978 0.8635 0.8609
O ×4 at 0.3713 0.7406 0.1036
O ×2 at 0.6131 0.0000 0.6318
O ×4 at 0.4947 0.8775 0.3905
O ×4 at 0.2501 0.8622 0.8637
O ×2 at 0.3867 0.0000 0.6164
O ×2 at 0.3824 0.0000 0.1403
O ×4 at 0.2589 0.8802 0.3789
O ×2 at 0.1230 0.0000 0.1176
O ×2 at 0.1089 0.0000 0.6286
Volume 133.8 Å³ per formula unit, formation energy -28.51 eV per formula unit

---

NaCO2
Space group P2_1/c (No. 14), 16 atoms in the conventional cell
Cell: a = 3.424 Å, b = 5.231 Å, c = 10.323 Å, β = 92.50 °
Na ×4 at 0.3000 0.5566 0.3558
C ×4 at 0.1149 0.5431 0.0638
O ×4 at 0.1706 0.1219 0.6507
O ×4 at 0.2268 0.7291 0.5690
Volume 46.2 Å³ per formula unit, formation energy -6.92 eV per formula unit

---

CHF3O3S
Space group P2_1/c (No. 14), 36 atoms in the conventional cell
Cell: a = 4.812 Å, b = 11.061 Å, c = 9.044 Å, β = 114.04 °
H ×4 at 0.0311 0.2447 0.4837
C ×4 at 0.6672 0.0484 0.2576
S ×4 at 0.8029 0.1996 0.2357
O ×4 at 0.0842 0.2118 0.3964
O ×4 at 0.9086 0.1877 0.1106
O ×4 at 0.5710 0.2828 0.2233
F ×4 at 0.4134 0.0258 0.1298
F ×4 at 0.6152 0.0455 0.3902
F ×4 at 0.8758 0.9669 0.2684
Volume 109.9 Å³ per formula unit, formation energy -12.84 eV per formula unit

---

MgZr
Space group P4/mmm (No. 123), 2 atoms in the conventional cell
Cell: a = 3.143 Å, c = 4.439 Å
Mg ×1 at 0.0000 0.0000 0.0000
Zr ×1 at 0.5000 0.5000 0.5000
Volume 43.8 Å³ per formula unit, formation energy 0.20 eV per formula unit
Same arrangement of atoms: CrPt, CoPt, CoNi, MgAl

---

YBiO3
Space group R3c (No. 161), 30 atoms in the conventional cell
Cell: a = 6.070 Å, c = 15.044 Å
Y ×6 at 0.0000 0.0000 0.2246
Bi ×6 at 0.0000 0.0000 0.0163
O ×18 at 0.7662 0.7096 0.1126
Volume 80.0 Å³ per formula unit, formation energy -12.67 eV per formula unit
Same arrangement of atoms: LuBiO3, ZnPbO3, CaSnS3, YbBiO3

---

Mg4Si7
Space group P1 (No. 1), 22 atoms in the conventional cell
Cell: a = 3.871 Å, b = 8.112 Å, c = 13.480 Å, α = 84.45 °, β = 82.68 °, γ = 86.62 °
Mg ×1 at 0.1422 0.0874 0.1025
Mg ×1 at 0.4412 0.4310 0.5402
Mg ×1 at 0.8691 0.2096 0.6980
Mg ×1 at 0.0566 0.6493 0.3534
Mg ×1 at 0.0847 0.4006 0.1956
Mg ×1 at 0.3171 0.4711 0.7976
Mg ×1 at 0.0028 0.8403 0.5428
Mg ×1 at 0.0323 0.1713 0.4194
Si ×1 at 0.6103 0.3356 0.0477
Si ×1 at 0.9195 0.7344 0.9258
Si ×1 at 0.4054 0.6114 0.0021
Si ×1 at 0.5523 0.1935 0.9042
Si ×1 at 0.5587 0.8965 0.3913
Si ×1 at 0.4518 0.0886 0.5767
Si ×1 at 0.0741 0.0211 0.8911
Si ×1 at 0.1818 0.7411 0.1474
Si ×1 at 0.5540 0.4052 0.3444
Si ×1 at 0.8232 0.7534 0.7549
Si ×1 at 0.8784 0.5386 0.6511
Si ×1 at 0.6026 0.1396 0.2694
Si ×1 at 0.6345 0.8567 0.2108
Si ×1 at 0.3148 0.9273 0.7301
Volume 208.7 Å³ per formula unit, formation energy 1.73 eV per formula unit

---

HfTl4Te4
Space group R-3 (No. 148), 81 atoms in the conventional cell
Cell: a = 14.527 Å, c = 13.984 Å
Hf ×6 at 0.0000 0.0000 0.7558
Hf ×3 at 0.0000 0.0000 0.5000
Tl ×18 at 0.5280 0.9242 0.5902
Tl ×18 at 0.0550 0.7748 0.4093
Te ×18 at 0.2889 0.8125 0.5161
Te ×18 at 0.1400 0.1747 0.6238
Volume 284.0 Å³ per formula unit, formation energy -4.61 eV per formula unit

* * *

Relaxed crystal structures (±5 kJ/mol per atom)

SiO2
Space group C2/m (No. 12), 96 atoms in the conventional cell
Cell: a = 9.206 Å, b = 20.742 Å, c = 9.882 Å, β = 96.16 °
Si ×8 at 0.2509 0.7656 0.7774; neighbours 4 O at 1.59 Å
Si ×8 at 0.1262 0.8411 0.0055; neighbours 3 O at 1.62 Å, 1 Si at 2.31 Å
Si ×8 at 0.3884 0.9237 0.1061; neighbours 4 O at 1.60–1.62 Å
Si ×8 at 0.5170 0.8293 0.6546; neighbours 4 O at 1.60 Å
O ×8 at 0.0664 0.6104 0.7501; neighbours 2 Si at 1.60 Å
O ×8 at 0.1375 0.7270 0.6725; neighbours 2 Si at 1.60 Å
O ×4 at 0.0000 0.5994 0.0000; neighbours 2 Si at 1.62 Å
O ×4 at 0.6022 0.0000 0.8745; neighbours 2 Si at 1.60 Å
O ×8 at 0.6661 0.6809 0.8568; neighbours 2 Si at 1.61 Å
O ×8 at 0.7774 0.9042 0.9488; neighbours 2 Si at 1.62 Å
O ×8 at 0.8324 0.7833 0.8866; neighbours 2 Si at 1.61 Å
O ×8 at 0.8641 0.6985 0.6919; neighbours 2 Si at 1.59 Å
O ×4 at 0.0000 0.6464 0.5000; neighbours 2 Si at 1.60 Å
O ×4 at 0.0000 0.8364 0.5000
Volume 58.6 Å³ per formula unit, formation energy -815 kJ/mol

Sr2Cu2YAlO7
Space group Ima2 (No. 46), 52 atoms in the conventional cell
Cell: a = 22.332 Å, b = 5.477 Å, c = 5.355 Å
Sr ×8 at 0.8476 0.5167 0.9813; neighbours 9 O at 2.44–3.17 Å
Y ×4 at 0.5000 0.5000 0.9783; neighbours 8 O at 2.35–2.44 Å
Al ×4 at 0.7500 0.0743 0.0152; neighbours 4 O at 1.75–1.79 Å
Cu ×8 at 0.9255 0.4996 0.4779; neighbours 5 O at 1.92–2.36 Å
O ×4 at 0.7500 0.3520 0.8406; neighbours 2 Al at 1.79 Å, 2 Sr at 2.48 Å
O ×8 at 0.9376 0.7467 0.7308; neighbours 2 Cu at 1.93 Å, 2 Y at 2.35–2.39 Å, 2 Sr at 2.73 Å
O ×8 at 0.9338 0.2525 0.2252; neighbours 2 Cu at 1.92 Å, 2 Y at 2.40–2.44 Å, 2 Sr at 2.74–2.79 Å
O ×8 at 0.8205 0.9486 0.9579; neighbours 1 Al at 1.75 Å, 1 Cu at 2.36 Å, 4 Sr at 2.44–3.17 Å
Volume 163.7 Å³ per formula unit, formation energy -3370 kJ/mol

CsHPO3F
Space group P-1 (No. 2), 14 atoms in the conventional cell
Cell: a = 5.418 Å, b = 5.844 Å, c = 7.669 Å, α = 110.15 °, β = 102.73 °, γ = 91.72 °
Cs ×2 at 0.5957 0.8638 0.7339; neighbours 9 O at 3.01–3.53 Å, 4 F at 3.15–3.93 Å
P ×2 at 0.8394 0.6368 0.2368; neighbours 3 O at 1.48–1.57 Å, 1 F at 1.58 Å
H ×2 at 0.9604 0.3153 0.0404; neighbours 1 O at 1.01 Å
O ×2 at 0.8581 0.3555 0.1396; neighbours 1 H at 1.01 Å, 1 P at 1.57 Å, 3 Cs at 3.22–3.41 Å
O ×2 at 0.8818 0.7754 0.1123; neighbours 1 P at 1.50 Å, 3 Cs at 3.19–3.53 Å
O ×2 at 0.6158 0.6712 0.3197; neighbours 1 P at 1.48 Å, 3 Cs at 3.01–3.15 Å
F ×2 at 0.0837 0.7161 0.4100; neighbours 1 P at 1.58 Å, 4 Cs at 3.15–3.93 Å
Volume 110.4 Å³ per formula unit, formation energy -1607 kJ/mol

Ca2SnWO6
Space group P1 (No. 1), 10 atoms in the conventional cell
Cell: a = 5.434 Å, b = 5.523 Å, c = 6.172 Å, α = 63.43 °, β = 65.09 °, γ = 88.05 °
Ca ×1 at 0.7028 0.3003 0.5340; neighbours 6 O at 2.30–2.50 Å
Ca ×1 at 0.1253 0.7893 0.5211; neighbours 6 O at 2.28–2.49 Å
Sn ×1 at 0.4082 0.6270 0.9295; neighbours 3 O at 2.06–2.19 Å
W ×1 at 0.9099 0.9841 0.0396; neighbours 6 O at 1.82–2.10 Å
O ×1 at 0.8826 0.3269 0.8166; neighbours 1 W at 1.82 Å, 2 Ca at 2.37 Å
O ×1 at 0.0740 0.6591 0.2315; neighbours 1 Sn at 2.06 Å, 1 W at 2.07 Å, 2 Ca at 2.30–2.32 Å
O ×1 at 0.7571 0.8688 0.8322; neighbours 1 Sn at 2.06 Å, 1 W at 2.10 Å, 2 Ca at 2.31–2.37 Å
O ×1 at 0.2691 0.0059 0.7383; neighbours 1 W at 2.01 Å, 1 Sn at 2.19 Å, 2 Ca at 2.39–2.49 Å
O ×1 at 0.5787 0.7583 0.3231; neighbours 1 W at 1.84 Å, 2 Ca at 2.28–2.50 Å
O ×1 at 0.9684 0.1220 0.2380; neighbours 1 W at 1.83 Å, 2 Ca at 2.33–2.38 Å
Volume 147.5 Å³ per formula unit, formation energy -2461 kJ/mol

CuCe3GeS7
Space group P6_3 (No. 173), 24 atoms in the conventional cell
Cell: a = 10.188 Å, c = 5.790 Å
Ce ×6 at 0.6431 0.8732 0.7502; neighbours 8 S at 2.84–3.11 Å
Cu ×2 at 0.0000 0.0000 0.7248; neighbours 3 S at 2.26 Å
Ge ×2 at 0.3333 0.6667 0.3330; neighbours 4 S at 2.17–2.22 Å
S ×2 at 0.3333 0.6667 0.9573; neighbours 1 Ge at 2.17 Å, 3 Ce at 3.03 Å
S ×6 at 0.4158 0.8950 0.4834; neighbours 1 Ge at 2.22 Å, 3 Ce at 2.88–3.03 Å
S ×6 at 0.0896 0.8366 0.2368; neighbours 1 Cu at 2.26 Å, 4 Ce at 2.84–3.11 Å
Volume 260.2 Å³ per formula unit, formation energy -2069 kJ/mol
Same arrangement of atoms: CuGd3GeSe7, CuDy3GeSe7, AgPr3SiSe7, CuNd3SnSe7

CeMo2Si2C
Space group P4/mmm (No. 123), 6 atoms in the conventional cell
Cell: a = 4.202 Å, c = 5.385 Å
Ce ×1 at 0.0000 0.0000 0.5000; neighbours 2 C at 2.69 Å, 8 Si at 3.20 Å, 8 Mo at 3.42 Å, 4 Ce at 4.20 Å
Si ×2 at 0.5000 0.5000 0.7208; neighbours 1 Si at 2.38 Å, 4 Mo at 2.58 Å, 4 Ce at 3.20 Å
Mo ×2 at 0.5000 0.0000 0.0000; neighbours 2 C at 2.10 Å, 4 Si at 2.58 Å, 4 Mo at 2.97 Å, 4 Ce at 3.42 Å
C ×1 at 0.0000 0.0000 0.0000; neighbours 4 Mo at 2.10 Å, 2 Ce at 2.69 Å
Volume 95.1 Å³ per formula unit, formation energy -310 kJ/mol
Same arrangement of atoms: NdCr2Si2C, YCr2Si2C, PrMo2Si2C

Li2WP5O15
Space group P2_1/m (No. 11), 46 atoms in the conventional cell
Cell: a = 5.201 Å, b = 13.562 Å, c = 8.818 Å, β = 107.10 °
Li ×4 at 0.7577 0.8579 0.1161; neighbours 3 O at 1.89–1.99 Å
P ×4 at 0.4901 0.3563 0.4881; neighbours 4 O at 1.49–1.58 Å
P ×4 at 0.8929 0.9156 0.8219; neighbours 4 O at 1.46–1.61 Å
P ×2 at 0.8027 0.2500 0.9952; neighbours 4 O at 1.48–1.60 Å
W ×2 at 0.0000 0.0000 0.5000; neighbours 6 O at 2.10 Å
O ×2 at 0.5413 0.7500 0.4469; neighbours 2 P at 1.58 Å
O ×4 at 0.7592 0.9390 0.9423; neighbours 1 P at 1.46 Å, 1 Li at 1.89 Å
O ×2 at 0.5097 0.2500 0.9145; neighbours 1 P at 1.48 Å, 2 Li at 1.98 Å
O ×4 at 0.6931 0.8488 0.6876; neighbours 2 P at 1.56–1.61 Å
O ×4 at 0.6282 0.9260 0.4189; neighbours 1 P at 1.50 Å, 1 W at 2.11 Å
O ×4 at 0.7760 0.3704 0.4926; neighbours 1 P at 1.49 Å, 1 W at 2.10 Å
O ×4 at 0.1377 0.8415 0.8845; neighbours 2 P at 1.59 Å
O ×4 at 0.9922 0.9970 0.7376; neighbours 1 P at 1.50 Å, 1 W at 2.11 Å
O ×2 at 0.0076 0.7500 0.1018; neighbours 1 P at 1.48 Å, 2 Li at 1.99 Å
Volume 297.2 Å³ per formula unit, formation energy -5179 kJ/mol

Li4Fe2Si3O10
Space group C2/c (No. 15), 76 atoms in the conventional cell
Cell: a = 9.098 Å, b = 5.361 Å, c = 16.911 Å, β = 98.96 °
Li ×8 at 0.2451 0.0718 0.9484; neighbours 4 O at 1.90–2.02 Å
Li ×8 at 0.3102 0.8844 0.7737; neighbours 5 O at 1.96–2.42 Å
Fe ×8 at 0.8960 0.0917 0.9164; neighbours 5 O at 2.01–2.20 Å
Si ×8 at 0.4359 0.0960 0.5988; neighbours 4 O at 1.61–1.65 Å
Si ×4 at 0.5000 0.3841 0.7500; neighbours 4 O at 1.60–1.65 Å
O ×8 at 0.1218 0.0382 0.7116; neighbours 1 Si at 1.60 Å, 2 Li at 1.96–2.04 Å, 1 Fe at 2.16 Å
O ×8 at 0.2979 0.9169 0.5655; neighbours 1 Si at 1.61 Å, 2 Li at 1.90–1.97 Å, 1 Fe at 2.06 Å
O ×8 at 0.4035 0.9579 0.8905; neighbours 1 Si at 1.62 Å, 2 Li at 1.96–2.06 Å, 1 Fe at 2.01 Å
O ×8 at 0.4033 0.1873 0.6878; neighbours 2 Si at 1.65 Å, 2 Li at 2.39–2.42 Å
O ×8 at 0.5674 0.3504 0.9534; neighbours 1 Si at 1.62 Å, 1 Li at 2.02 Å, 2 Fe at 2.05–2.20 Å
Volume 203.7 Å³ per formula unit, formation energy -4768 kJ/mol